# Relaxed crystal structures (calculated, machine-learned potential, ±0.03 eV/atom)

Li3VF6
Space group Cc (No. 9), 40 atoms in the conventional cell
Cell: a = 8.426 Å, b = 5.909 Å, c = 8.578 Å, β = 92.55 °
Li ×4 at 0.0162 0.2362 0.0571; neighbours 6 F at 1.87–2.35 Å
Li ×4 at 0.8747 0.6546 0.9765; neighbours 5 F at 1.90–2.07 Å
Li ×4 at 0.3486 0.6368 0.7831; neighbours 5 F at 1.90–2.15 Å
V ×4 at 0.1693 0.8159 0.1519; neighbours 6 F at 1.89–1.97 Å
F ×4 at 0.0857 0.5356 0.0793; neighbours 2 Li at 1.87–2.07 Å, 1 V at 1.89 Å
F ×4 at 0.8031 0.6743 0.4690; neighbours 1 V at 1.97 Å, 3 Li at 1.99–2.04 Å
F ×4 at 0.8548 0.2100 0.2727; neighbours 3 Li at 1.92–2.35 Å, 1 V at 1.94 Å
F ×4 at 0.0647 0.8062 0.3425; neighbours 1 V at 1.89 Å, 2 Li at 1.90–1.92 Å
F ×4 at 0.9624 0.9225 0.0671; neighbours 3 Li at 1.90–2.15 Å, 1 V at 1.96 Å
F ×4 at 0.7277 0.6335 0.1552; neighbours 1 V at 1.94 Å, 3 Li at 2.00–2.03 Å
Volume 106.7 Å³ per formula unit, formation energy -3.160 eV/atom

LiVF5
Space group Pnma (No. 62), 56 atoms in the conventional cell
Cell: a = 7.601 Å, b = 5.648 Å, c = 15.811 Å
Li ×4 at 0.3056 0.2500 0.9127; neighbours 5 F at 1.87–2.07 Å
Li ×4 at 0.7900 0.2500 0.0798; neighbours 5 F at 1.87–2.12 Å
V ×4 at 0.4249 0.2500 0.6414; neighbours 6 F at 1.72–1.93 Å
V ×4 at 0.4026 0.2500 0.1315; neighbours 6 F at 1.72–1.94 Å
F ×8 at 0.2426 0.9995 0.1643; neighbours 2 V at 1.93 Å
F ×8 at 0.0952 0.0306 0.8854; neighbours 1 V at 1.84 Å, 2 Li at 1.89–2.07 Å
F ×8 at 0.5657 0.0314 0.0957; neighbours 1 V at 1.84 Å, 2 Li at 1.87–2.12 Å
F ×4 at 0.9666 0.2500 0.7517; neighbours 1 V at 1.72 Å
F ×4 at 0.4741 0.2500 0.2345; neighbours 1 V at 1.72 Å
F ×4 at 0.3382 0.2500 0.5362; neighbours 1 V at 1.79 Å, 1 Li at 1.87 Å
F ×4 at 0.2892 0.2500 0.0325; neighbours 1 V at 1.79 Å, 1 Li at 1.90 Å
Volume 84.9 Å³ per formula unit, formation energy -3.004 eV/atom

Li2V2F7
Space group P-1 (No. 2), 22 atoms in the conventional cell
Cell: a = 4.952 Å, b = 4.968 Å, c = 10.039 Å, α = 83.70 °, β = 83.04 °, γ = 82.10 °
Li ×2 at 0.3428 0.7377 0.5126; neighbours 5 F at 1.87–2.16 Å
Li ×2 at 0.2615 0.6555 0.9847; neighbours 5 F at 1.87–2.07 Å
V ×2 at 0.2390 0.2653 0.7602; neighbours 7 F at 2.06–2.56 Å
V ×2 at 0.7192 0.7388 0.7460; neighbours 7 F at 1.93–2.06 Å
F ×2 at 0.5975 0.5272 0.6161; neighbours 2 Li at 1.87–1.91 Å, 2 V at 1.96–2.56 Å
F ×2 at 0.9694 0.5372 0.8800; neighbours 2 Li at 1.93–2.07 Å, 2 V at 2.03–2.13 Å
F ×2 at 0.5092 0.4490 0.8608; neighbours 2 Li at 1.91–2.01 Å, 2 V at 2.06–2.12 Å
F ×2 at 0.0661 0.6007 0.6357; neighbours 1 Li at 1.88 Å, 2 V at 2.01–2.12 Å
F ×2 at 0.0814 0.9545 0.2496; neighbours 2 V at 1.93–2.06 Å
F ×2 at 0.5780 0.0672 0.1248; neighbours 1 Li at 1.87 Å, 2 V at 2.05–2.08 Å
F ×2 at 0.4913 0.0194 0.6274; neighbours 2 Li at 1.93–2.16 Å, 2 V at 2.04–2.09 Å
Volume 120.9 Å³ per formula unit, formation energy -3.035 eV/atom

Li2V2F7
Space group P2_1 (No. 4), 44 atoms in the conventional cell
Cell: a = 7.606 Å, b = 4.809 Å, c = 12.688 Å, β = 92.41 °
Li ×2 at 0.5123 0.7775 0.8460; neighbours 4 F at 1.84–2.00 Å
Li ×2 at 0.5719 0.7593 0.3084; neighbours 6 F at 1.88–2.12 Å
Li ×2 at 0.7759 0.2314 0.7362; neighbours 6 F at 1.92–2.09 Å
Li ×2 at 0.9247 0.7755 0.9196; neighbours 4 F at 1.84–1.91 Å
V ×2 at 0.6666 0.2885 0.9424; neighbours 7 F at 2.01–2.62 Å
V ×2 at 0.6707 0.7593 0.5407; neighbours 6 F at 1.88–2.01 Å
V ×2 at 0.8562 0.7761 0.1677; neighbours 6 F at 1.89–1.98 Å
V ×2 at 0.9316 0.2664 0.3872; neighbours 6 F at 2.05–2.13 Å
F ×2 at 0.5257 0.9921 0.4400; neighbours 2 V at 1.99 Å, 1 Li at 2.05 Å
F ×2 at 0.5737 0.4342 0.7951; neighbours 3 Li at 1.84–1.99 Å, 1 V at 2.09 Å
F ×2 at 0.5590 0.6491 0.9947; neighbours 1 Li at 2.00 Å, 2 V at 2.04 Å
F ×2 at 0.6187 0.0106 0.6483; neighbours 1 V at 1.88 Å, 2 Li at 1.92–1.97 Å
F ×2 at 0.6636 0.5432 0.1978; neighbours 1 V at 1.90 Å, 2 Li at 1.90 Å
F ×2 at 0.7327 0.9543 0.8578; neighbours 3 Li at 1.84–2.08 Å, 1 V at 2.01 Å
F ×2 at 0.7274 0.5339 0.4219; neighbours 2 V at 1.92–2.08 Å, 1 Li at 2.12 Å
F ×2 at 0.7710 0.0709 0.0807; neighbours 2 V at 1.89–2.17 Å
F ×2 at 0.7891 0.0015 0.2904; neighbours 2 V at 1.98–2.05 Å, 1 Li at 2.04 Å
F ×2 at 0.8328 0.5453 0.6293; neighbours 2 V at 1.93–2.10 Å, 1 Li at 2.09 Å
F ×2 at 0.9090 0.4371 0.8471; neighbours 2 Li at 1.87–1.97 Å, 2 V at 1.96–2.36 Å
F ×2 at 0.8852 0.9869 0.5126; neighbours 3 V at 2.01–2.13 Å
F ×2 at 0.9174 0.5601 0.0457; neighbours 2 Li at 1.86–1.91 Å, 2 V at 1.94–2.62 Å
F ×2 at 0.0074 0.0390 0.7316; neighbours 2 V at 1.97–2.06 Å, 1 Li at 1.99 Å
Volume 115.9 Å³ per formula unit, formation energy -3.079 eV/atom